Mixtures of solids and their lowest-energy products at 0 K (computed, machine-learned potential)

SrTe + Ni: no products of lower energy found
ScF3 + NbF5: no products of lower energy found
TiF4 + SbF3: no products of lower energy found

---

SrTe + Sm2Te3: no products of lower energy found
FeCl2 + SnCl2: no products of lower energy found
3 GeF2 + 2 Er -> 3 Ge + 2 ErF3   −1535 ± 20 kJ/mol
3 IrS2 + 4 Dy -> 3 Ir + 2 Dy2S3   −1914 ± 40 kJ/mol
NaF + U: no products of lower energy found
Cs2Se + La2Se3: no products of lower energy found
FeSe + Cr2Se3 -> Cr2FeSe4   −13 ± 20 kJ/mol
ReCl4 + MoCl6 -> MoCl5 + ReCl5   −22 ± 8 kJ/mol
Sr3N2 + 2 Ce -> 3 Sr + 2 CeN   −330 ± 60 kJ/mol
CaI2 + HgI2: no products of lower energy found

---

SrTeO3 polymorphs (±3 kJ/mol)

a) P1, 98.3 Å³ per formula unit, energy above the lowest 22.0 kJ/mol; a = 5.790 Å, b = 9.107 Å, c = 11.985 Å, α = 110.9 °, β = 90.0 °, γ = 92.7 °
   Sr: 6 to 8 O at 2.39–3.08 Å
   Te: 3 O at 1.82–1.90 Å
   O: 1 Te at 1.82–1.90 Å, 0 to 3 Sr at 2.39–3.08 Å
b) C2, 88.0 Å³ per formula unit, energy above the lowest 4.1 kJ/mol; a = 27.945 Å, b = 5.879 Å, c = 15.164 Å, β = 122.0 °
   Sr: 6 to 10 O at 2.42–3.29 Å
   Te: 3 O at 1.84–1.88 Å
   O: 1 Te at 1.84–1.88 Å, 1 to 4 Sr at 2.42–3.29 Å
c) C2/c, 88.4 Å³ per formula unit, energy above the lowest 4.4 kJ/mol; a = 27.891 Å, b = 5.889 Å, c = 28.294 Å, β = 114.1 °
   Sr: 6 to 10 O at 2.42–3.32 Å
   Te: 3 O at 1.83–1.88 Å
   O: 1 Te at 1.83–1.88 Å, 1 to 4 Sr at 2.42–3.32 Å
d) P2_1/c, 83.9 Å³ per formula unit, energy above the lowest 0.0 kJ/mol; a = 6.729 Å, b = 7.193 Å, c = 8.617 Å, β = 126.4 °
   Sr: 7 O at 2.51–2.77 Å
   Te: 3 O at 1.85–1.87 Å
   O: 1 Te at 1.85–1.87 Å, 2 to 3 Sr at 2.51–2.77 Å

---

Solid-state reactions, energies at 0 K

SrTe + ZnI2 -> SrI2 + ZnTe   -78 ± 14 kJ/mol
2 LiI + CdF2 -> 2 LiF + CdI2   -196 ± 5 kJ/mol
Ag2O + MgS -> Ag2S + MgO   -262 ± 11 kJ/mol
3 BaO + Gd2Te3 -> 3 BaTe + Gd2O3   -607 ± 30 kJ/mol
3 BeTe + 2 LaF3 -> 3 BeF2 + La2Te3   -215 ± 40 kJ/mol
4 LuBr3 + Hf3N4 -> 4 LuN + 3 HfBr4   591 ± 80 kJ/mol

---

Mixtures of solids and their lowest-energy products at 0 K

SrTe + Ce2Te3: no products of lower energy found
In2S3 + Ag2S -> 2 AgInS2   -11 ± 4 kcal/mol
Ta2O5 + TiO2: no products of lower energy found
3 As2O5 + 10 Al -> 6 As + 5 Al2O3   -1359 ± 14 kcal/mol
5 V2O5 + 25 Mn -> 17 MnO + 6 VMn + 2 MnV2O4   -585 ± 18 kcal/mol
Ho2S3 + 2 Dy -> Ho + 2 DyS + HoS   -40 ± 6 kcal/mol

---

SrTe polymorphs (±0.3 kcal/mol)

a) Fm-3m, 72.8 Å³ per formula unit, energy above the lowest 0.0 kcal/mol; a = 6.627 Å
   Sr (0.000, 0.500, 0.500): 6 Te at 3.31 Å, 12 Sr at 4.69 Å
   Te (0.500, 0.000, 0.000): 6 Sr at 3.31 Å
b) Pm-3m, 65.1 Å³ per formula unit, energy above the lowest 11.2 kcal/mol; a = 4.024 Å
   Sr (0.500, 0.500, 0.500): 8 Te at 3.48 Å, 6 Sr at 4.02 Å
   Te (0.000, 0.000, 0.000): 8 Sr at 3.48 Å